# Polymorphs of MoSi2 (calculated, from a machine-learned potential, ±7 meV/atom)

a) P6_222, 39.8 Å³ per formula unit, energy above the lowest 23 meV/atom; a = 4.588 Å, c = 6.558 Å
   Si (0.164, 0.836, 0.833): 3 Si at 2.54–2.61 Å, 5 Mo at 2.56–2.67 Å
   Mo (0.500, 0.000, 0.500): 10 Si at 2.56–2.67 Å, 4 Mo at 3.17 Å
b) I4/mmm, 39.9 Å³ per formula unit, energy above the lowest 0 meV/atom; a = 3.195 Å, c = 7.828 Å
   Si (0.500, 0.500, 0.165): 5 Si at 2.58–2.62 Å, 5 Mo at 2.60–2.63 Å
   Mo (0.000, 0.000, 0.000): 10 Si at 2.60–2.63 Å, 4 Mo at 3.19 Å


# Polymorphs of SnMo6S8 (±2 kcal/mol)

a) R-3, 271.6 Å³ per formula unit, relative energy 0.0 kcal/mol
   Sn: 8 S at 2.74–3.04 Å
   Mo: 5 S at 2.39–2.54 Å, 4 Mo at 2.67–2.73 Å
   S: 3 Mo at 2.39 Å, 1 Sn at 2.74 Å
   S: 4 Mo at 2.43–2.54 Å, 1 Sn at 3.04 Å
b) P-1, 270.0 Å³ per formula unit, relative energy 189.8 kcal/mol
   Sn: 6 S at 2.81–3.38 Å
   Mo: 5 S at 2.38–2.70 Å, 1 Mo at 2.75 Å
   Mo: 3 S at 2.33–2.38 Å, 1 Mo at 2.40 Å
   Mo: 4 S at 2.32–2.48 Å, 2 Mo at 2.67–2.75 Å
   S: 3 Mo at 2.38–2.45 Å, 1 Sn at 2.81 Å
   S: 3 Mo at 2.32–2.38 Å, 1 Sn at 3.35 Å
   S: 1 S at 2.10 Å, 1 Mo at 2.36 Å, 1 Sn at 3.38 Å
   S: 5 Mo at 2.33–2.70 Å


# Crystal structures (±3 kJ/mol per atom)

Sr10Mg2Fe3Mo5O30
Space group P-1 (No. 2), 100 atoms in the conventional cell
Cell: a = 5.530 Å, b = 5.562 Å, c = 45.407 Å, α = 87.02 °, β = 89.99 °, γ = 60.20 °
Sr ×2; neighbours 12 O at 2.60–2.98 Å
Sr ×2; neighbours 12 O at 2.60–2.98 Å
Sr ×2; neighbours 12 O at 2.59–2.99 Å
Sr ×2; neighbours 12 O at 2.60–2.97 Å
Sr ×2; neighbours 12 O at 2.61–2.96 Å
Sr ×2; neighbours 12 O at 2.61–2.96 Å
Sr ×2; neighbours 12 O at 2.61–2.96 Å
Sr ×2; neighbours 12 O at 2.61–2.96 Å
Sr ×2; neighbours 12 O at 2.61–2.97 Å
Sr ×2; neighbours 12 O at 2.59–2.98 Å
Mg ×2; neighbours 6 O at 2.04 Å
Mg ×2; neighbours 6 O at 2.04 Å
Fe ×2; neighbours 6 O at 2.00–2.04 Å
Fe ×2; neighbours 6 O at 2.01 Å
Fe ×2; neighbours 6 O at 2.01 Å
Mo ×2; neighbours 6 O at 1.90 Å
Mo ×1; neighbours 6 O at 1.90 Å
Mo ×2; neighbours 6 O at 1.90–1.93 Å
Mo ×2; neighbours 6 O at 1.93 Å
Mo ×2; neighbours 6 O at 1.93 Å
Mo ×1; neighbours 6 O at 1.93 Å
O ×2; neighbours 1 Mo at 1.91 Å, 1 Mg at 2.05 Å, 4 Sr at 2.76 Å
O ×2; neighbours 1 Mo at 1.91 Å, 1 Mg at 2.05 Å, 4 Sr at 2.76 Å
O ×2; neighbours 1 Mo at 1.91 Å, 1 Mg at 2.05 Å, 4 Sr at 2.76 Å
O ×2; neighbours 1 Mo at 1.91 Å, 1 Mg at 2.05 Å, 4 Sr at 2.76 Å
O ×2; neighbours 1 Mo at 1.94 Å, 1 Fe at 2.00 Å, 4 Sr at 2.75–2.78 Å
O ×2; neighbours 1 Mo at 1.94 Å, 1 Fe at 2.02 Å, 4 Sr at 2.76 Å
O ×2; neighbours 1 Mo at 1.94 Å, 1 Fe at 2.02 Å, 4 Sr at 2.76 Å
O ×2; neighbours 1 Mo at 1.94 Å, 1 Fe at 2.02 Å, 4 Sr at 2.76 Å
O ×2; neighbours 1 Mo at 1.94 Å, 1 Fe at 2.02 Å, 4 Sr at 2.76 Å
O ×2; neighbours 1 Mo at 1.93 Å, 1 Fe at 2.04 Å, 4 Sr at 2.76 Å
O ×2; neighbours 1 Mo at 1.90 Å, 1 Mg at 2.05 Å, 4 Sr at 2.59–2.98 Å
O ×2; neighbours 1 Mo at 1.90 Å, 1 Mg at 2.04 Å, 4 Sr at 2.60–2.98 Å
O ×2; neighbours 1 Mo at 1.90 Å, 1 Mg at 2.04 Å, 4 Sr at 2.60–2.98 Å
O ×2; neighbours 1 Mo at 1.93 Å, 1 Fe at 2.03 Å, 4 Sr at 2.61–2.97 Å
O ×2; neighbours 1 Mo at 1.93 Å, 1 Fe at 2.01 Å, 4 Sr at 2.61–2.96 Å
O ×2; neighbours 1 Mo at 1.93 Å, 1 Fe at 2.01 Å, 4 Sr at 2.61–2.96 Å
O ×2; neighbours 1 Mo at 1.93 Å, 1 Fe at 2.01 Å, 4 Sr at 2.61–2.96 Å
O ×2; neighbours 1 Mo at 1.93 Å, 1 Fe at 2.01 Å, 4 Sr at 2.61–2.96 Å
O ×2; neighbours 1 Mo at 1.93 Å, 1 Fe at 2.00 Å, 4 Sr at 2.62–2.96 Å
O ×2; neighbours 1 Mo at 1.90 Å, 1 Mg at 2.04 Å, 4 Sr at 2.60–2.99 Å
O ×2; neighbours 1 Mo at 1.91 Å, 1 Mg at 2.04 Å, 4 Sr at 2.59–2.98 Å
O ×2; neighbours 1 Mo at 1.90 Å, 1 Mg at 2.04 Å, 4 Sr at 2.60–2.98 Å
O ×2; neighbours 1 Mo at 1.90 Å, 1 Mg at 2.04 Å, 4 Sr at 2.60–2.98 Å
O ×2; neighbours 1 Mo at 1.90 Å, 1 Mg at 2.04 Å, 4 Sr at 2.61–2.97 Å
O ×2; neighbours 1 Mo at 1.94 Å, 1 Fe at 2.00 Å, 4 Sr at 2.61–2.96 Å
O ×2; neighbours 1 Mo at 1.93 Å, 1 Fe at 2.01 Å, 4 Sr at 2.61–2.96 Å
O ×2; neighbours 1 Mo at 1.93 Å, 1 Fe at 2.01 Å, 4 Sr at 2.61–2.96 Å
O ×2; neighbours 1 Mo at 1.93 Å, 1 Fe at 2.01 Å, 4 Sr at 2.61–2.96 Å
O ×2; neighbours 1 Mo at 1.93 Å, 1 Fe at 2.01 Å, 4 Sr at 2.61–2.96 Å
O ×2; neighbours 1 Mo at 1.93 Å, 1 Fe at 2.03 Å, 4 Sr at 2.60–2.98 Å
Volume 604.9 Å³ per formula unit, formation energy -13127 kJ/mol

Sr10Mg2Fe3Mo5O30
Space group P-1 (No. 2), 50 atoms in the conventional cell
Cell: a = 7.815 Å, b = 9.594 Å, c = 9.659 Å, α = 79.99 °, β = 66.14 °, γ = 65.97 °
Sr ×2; neighbours 12 O at 2.60–2.98 Å
Sr ×2; neighbours 12 O at 2.61–2.97 Å
Sr ×2; neighbours 12 O at 2.60–2.98 Å
Sr ×2; neighbours 12 O at 2.60–2.98 Å
Sr ×2; neighbours 12 O at 2.61–2.98 Å
Mg ×2; neighbours 6 O at 2.04 Å
Fe ×2; neighbours 6 O at 2.01–2.03 Å
Fe ×1; neighbours 6 O at 2.01–2.03 Å
Mo ×2; neighbours 6 O at 1.90–1.93 Å
Mo ×1; neighbours 6 O at 1.90–1.94 Å
Mo ×2; neighbours 6 O at 1.90–1.94 Å
O ×2; neighbours 1 Mo at 1.91 Å, 1 Mg at 2.05 Å, 4 Sr at 2.75 Å
O ×2; neighbours 1 Mo at 1.92 Å, 1 Mg at 2.05 Å, 4 Sr at 2.75 Å
O ×2; neighbours 1 Mo at 1.94 Å, 1 Fe at 2.02 Å, 4 Sr at 2.76 Å
O ×2; neighbours 1 Mo at 1.93 Å, 1 Fe at 2.03 Å, 4 Sr at 2.76 Å
O ×2; neighbours 1 Mo at 1.94 Å, 1 Fe at 2.03 Å, 4 Sr at 2.76 Å
O ×2; neighbours 1 Mo at 1.92 Å, 1 Fe at 2.02 Å, 4 Sr at 2.61–2.98 Å
O ×2; neighbours 1 Mo at 1.93 Å, 1 Fe at 2.02 Å, 4 Sr at 2.60–2.98 Å
O ×2; neighbours 1 Mo at 1.93 Å, 1 Fe at 2.01 Å, 4 Sr at 2.61–2.97 Å
O ×2; neighbours 1 Mo at 1.90 Å, 1 Mg at 2.04 Å, 4 Sr at 2.61–2.96 Å
O ×2; neighbours 1 Mo at 1.90 Å, 1 Mg at 2.04 Å, 4 Sr at 2.61–2.97 Å
O ×2; neighbours 1 Mo at 1.90 Å, 1 Mg at 2.04 Å, 4 Sr at 2.60–2.98 Å
O ×2; neighbours 1 Mo at 1.93 Å, 1 Fe at 2.01 Å, 4 Sr at 2.61–2.98 Å
O ×2; neighbours 1 Mo at 1.93 Å, 1 Fe at 2.01 Å, 4 Sr at 2.60–2.98 Å
O ×2; neighbours 1 Mo at 1.93 Å, 1 Fe at 2.01 Å, 4 Sr at 2.61–2.97 Å
O ×2; neighbours 1 Mo at 1.90 Å, 1 Mg at 2.04 Å, 4 Sr at 2.61–2.97 Å
Volume 604.9 Å³ per formula unit, formation energy -13113 kJ/mol

Sr10Mg4FeMo5O30
Space group I4/m (No. 87), 100 atoms in the conventional cell
Cell: a = 12.363 Å, c = 7.931 Å
Sr ×4; neighbours 12 O at 2.60–2.99 Å
Sr ×16; neighbours 12 O at 2.60–2.99 Å
Mg ×8; neighbours 6 O at 2.04 Å
Fe ×2; neighbours 6 O at 2.03 Å
Mo ×8; neighbours 6 O at 1.90–1.92 Å
Mo ×2; neighbours 6 O at 1.91 Å
O ×16; neighbours 1 Mo at 1.91 Å, 1 Mg at 2.05 Å, 4 Sr at 2.76 Å
O ×4; neighbours 1 Mo at 1.92 Å, 1 Fe at 2.05 Å, 4 Sr at 2.77 Å
O ×8; neighbours 1 Mo at 1.91 Å, 1 Mg at 2.04 Å, 4 Sr at 2.60–2.98 Å
O ×8; neighbours 1 Mo at 1.90 Å, 1 Mg at 2.05 Å, 4 Sr at 2.60–2.99 Å
O ×8; neighbours 1 Mo at 1.90 Å, 1 Mg at 2.04 Å, 4 Sr at 2.60–2.98 Å
O ×8; neighbours 1 Mo at 1.90 Å, 1 Mg at 2.05 Å, 4 Sr at 2.60–2.99 Å
O ×8; neighbours 1 Mo at 1.92 Å, 1 Fe at 2.03 Å, 4 Sr at 2.60–2.99 Å
Volume 606.1 Å³ per formula unit, formation energy -13737 kJ/mol

Sr2MgFeMoO6
Space group P-1 (No. 2), 11 atoms in the conventional cell
Cell: a = 5.240 Å, b = 5.532 Å, c = 6.062 Å, α = 116.74 °, β = 107.78 °, γ = 90.40 °
Sr ×2; neighbours 7 O at 2.48–2.98 Å
Mg ×1; neighbours 6 O at 2.00–2.19 Å
Fe ×1; neighbours 4 O at 2.01 Å
Mo ×1; neighbours 6 O at 1.95–2.10 Å
O ×2; neighbours 1 Mg at 2.00 Å, 1 Fe at 2.02 Å, 1 Mo at 2.10 Å, 2 Sr at 2.49–2.68 Å
O ×2; neighbours 1 Mg at 2.00 Å, 1 Fe at 2.01 Å, 1 Mo at 2.10 Å, 2 Sr at 2.49–2.66 Å
O ×2; neighbours 1 Mo at 1.95 Å, 1 Mg at 2.19 Å, 3 Sr at 2.48–2.98 Å
Volume 147.3 Å³ per formula unit, formation energy -2522 kJ/mol


# Polymorphs of Sr10Mg2Fe3Mo5O30 (±30 kJ/mol)

A) P-1, 604.9 Å³ per formula unit, relative energy 0.0 kJ/mol
   Sr: 12 O at 2.59–2.99 Å
   Mg: 6 O at 2.04 Å
   Fe: 6 O at 2.00–2.04 Å
   Mo: 6 O at 1.90–1.94 Å
   O: 1 Mo at 1.90–1.94 Å, 0 to 1 Mg at 2.04 Å, 4 Sr at 2.59–2.99 Å, 0 to 1 Fe at 2.00–2.04 Å

B) P-1, 604.9 Å³ per formula unit, relative energy 14.2 kJ/mol
   Sr: 12 O at 2.60–2.98 Å
   Mg: 6 O at 2.04 Å
   Fe: 6 O at 2.01–2.03 Å
   Mo: 6 O at 1.90–1.94 Å
   O: 1 Mo at 1.90–1.94 Å, 0 to 1 Mg at 2.04 Å, 4 Sr at 2.60–2.98 Å, 0 to 1 Fe at 2.01–2.03 Å


# Crystal structure (±3 kJ/mol per atom)

Sr4Al6MoO16
Space group I-4m2 (No. 119), 54 atoms in the conventional cell
Cell: a = 9.376 Å, c = 9.560 Å
Sr ×8 at 0.7418 0.7582 0.7500
Al ×8 at 0.2482 0.5000 0.9960
Al ×2 at 0.0000 0.5000 0.7500
Al ×2 at 0.5000 0.0000 0.7500
Mo ×2 at 0.0000 0.0000 0.0000
O ×8 at 0.8354 0.5000 0.8340
O ×8 at 0.5000 0.8461 0.8485
O ×8 at 0.8383 0.8383 0.5000
O ×8 at 0.8465 0.0000 0.8919
Volume 420.2 Å³ per formula unit, formation energy -8579 kJ/mol


# Crystal structures (±0.7 kcal/mol per atom)

### Sr3Fe2MoO9
Space group C2/m (No. 12), 60 atoms in the conventional cell
Cell: a = 17.456 Å, b = 7.885 Å, c = 5.514 Å, β = 108.29 °
Sr ×8 at 0.1601 0.7577 0.1578; neighbours 12 O at 2.55–3.04 Å
Sr ×4 at 0.5000 0.7357 0.5000; neighbours 12 O at 2.59–3.04 Å
Fe ×2 at 0.5000 0.0000 0.0000; neighbours 6 O at 1.93–2.05 Å
Fe ×4 at 0.3366 0.5000 0.3370; neighbours 6 O at 1.89–2.07 Å
Fe ×2 at 0.5000 0.5000 0.0000; neighbours 6 O at 1.97–2.02 Å
Mo ×4 at 0.3322 0.0000 0.3344; neighbours 6 O at 1.89–1.91 Å
O ×8 at 0.1703 0.2578 0.6698; neighbours 1 Mo at 1.91 Å, 1 Fe at 2.04 Å, 4 Sr at 2.75–2.83 Å
O ×4 at 0.0000 0.7444 0.0000; neighbours 2 Fe at 1.93–2.02 Å, 4 Sr at 2.66–2.76 Å
O ×4 at 0.0778 0.0000 0.8061; neighbours 2 Fe at 1.90–1.97 Å, 4 Sr at 2.59–2.78 Å
O ×4 at 0.4025 0.0000 0.1286; neighbours 1 Mo at 1.91 Å, 1 Fe at 2.04 Å, 4 Sr at 2.59–3.04 Å
O ×4 at 0.2350 0.5000 0.4541; neighbours 1 Mo at 1.90 Å, 1 Fe at 2.07 Å, 4 Sr at 2.68–3.02 Å
O ×4 at 0.0749 0.5000 0.3703; neighbours 1 Mo at 1.90 Å, 1 Fe at 2.05 Å, 4 Sr at 2.67–2.97 Å
O ×4 at 0.4064 0.5000 0.6773; neighbours 2 Fe at 1.89–2.00 Å, 4 Sr at 2.55–2.84 Å
O ×4 at 0.2427 0.0000 0.0319; neighbours 1 Mo at 1.89 Å, 1 Fe at 2.07 Å, 4 Sr at 2.61–3.04 Å
Volume 180.1 Å³ per formula unit, formation energy -884 kcal/mol

### Sr5Fe4MoO15
Space group C2/m (No. 12), 50 atoms in the conventional cell
Cell: a = 16.495 Å, b = 5.473 Å, c = 6.725 Å, β = 105.92 °
Sr ×2 at 0.5000 0.0000 0.0000; neighbours 12 O at 2.73–2.78 Å
Sr ×4 at 0.6048 0.5000 0.3983; neighbours 12 O at 2.68–2.81 Å
Sr ×4 at 0.7965 0.5000 0.1943; neighbours 12 O at 2.71–2.82 Å
Fe ×4 at 0.8984 0.0000 0.0878; neighbours 6 O at 1.92–2.03 Å
Fe ×4 at 0.7961 0.5000 0.7016; neighbours 6 O at 1.91–2.06 Å
Mo ×2 at 0.5000 0.0000 0.5000; neighbours 6 O at 1.90 Å
O ×2 at 0.5000 0.5000 0.0000; neighbours 2 Fe at 1.92 Å, 4 Sr at 2.74–2.76 Å
O ×4 at 0.7500 0.2500 0.5000; neighbours 2 Fe at 1.93 Å, 4 Sr at 2.68–2.75 Å
O ×4 at 0.5990 0.0000 0.4086; neighbours 1 Mo at 1.90 Å, 1 Fe at 2.06 Å, 4 Sr at 2.74–2.78 Å
O ×4 at 0.8033 0.0000 0.2013; neighbours 2 Fe at 1.92 Å, 4 Sr at 2.70–2.74 Å
O ×8 at 0.6505 0.7550 0.1050; neighbours 2 Fe at 1.91–1.93 Å, 4 Sr at 2.69–2.75 Å
O ×8 at 0.5471 0.2452 0.6967; neighbours 1 Mo at 1.90 Å, 1 Fe at 2.03 Å, 4 Sr at 2.73–2.82 Å
Volume 291.9 Å³ per formula unit, formation energy -1403 kcal/mol

### Sr5FeMo4O15
Space group C2/m (No. 12), 50 atoms in the conventional cell
Cell: a = 16.755 Å, b = 5.580 Å, c = 6.835 Å, β = 105.81 °
Sr ×4 at 0.6939 0.5000 0.7882; neighbours 12 O at 2.68–2.88 Å
Sr ×4 at 0.9058 0.5000 0.5968; neighbours 12 O at 2.72–2.87 Å
Sr ×2 at 0.5000 0.5000 0.0000; neighbours 12 O at 2.78–2.80 Å
Fe ×2 at 0.0000 0.0000 0.5000; neighbours 6 O at 2.00 Å
Mo ×4 at 0.8987 0.5000 0.0972; neighbours 6 O at 1.96–1.98 Å
Mo ×4 at 0.7999 0.0000 0.7006; neighbours 6 O at 1.95–1.98 Å
O ×8 at 0.5510 0.7528 0.7040; neighbours 1 Mo at 1.96 Å, 1 Fe at 2.00 Å, 4 Sr at 2.70–2.78 Å
O ×4 at 0.7500 0.7500 0.5000; neighbours 2 Mo at 1.97 Å, 4 Sr at 2.78–2.87 Å
O ×8 at 0.6508 0.2505 0.1013; neighbours 2 Mo at 1.96 Å, 4 Sr at 2.80–2.87 Å
O ×4 at 0.7000 0.0000 0.8021; neighbours 2 Mo at 1.96–1.98 Å, 4 Sr at 2.79–2.88 Å
O ×4 at 0.8984 0.0000 0.5995; neighbours 1 Mo at 1.95 Å, 1 Fe at 2.00 Å, 4 Sr at 2.68–2.80 Å
O ×2 at 0.5000 0.0000 0.0000; neighbours 2 Mo at 1.98 Å, 4 Sr at 2.78 Å
Volume 307.4 Å³ per formula unit, formation energy -1507 kcal/mol

### Sr4FeMoO8
Space group Cmmm (No. 65), 28 atoms in the conventional cell
Cell: a = 5.512 Å, b = 12.614 Å, c = 5.515 Å
Sr ×4 at 0.0000 0.6468 0.5000; neighbours 9 O at 2.41–2.76 Å
Sr ×4 at 0.5000 0.6447 0.0000; neighbours 9 O at 2.48–2.77 Å
Fe ×2 at 0.0000 0.0000 0.5000; neighbours 6 O at 1.99–2.05 Å
Mo ×2 at 0.0000 0.5000 0.0000; neighbours 6 O at 1.91–2.00 Å
O ×4 at 0.0000 0.8376 0.5000; neighbours 1 Fe at 2.05 Å, 5 Sr at 2.41–2.77 Å
O ×4 at 0.5000 0.8413 0.0000; neighbours 1 Mo at 2.00 Å, 5 Sr at 2.48–2.76 Å
O ×8 at 0.2541 0.0000 0.7553; neighbours 1 Mo at 1.91 Å, 1 Fe at 1.99 Å, 4 Sr at 2.67–2.69 Å
Volume 191.7 Å³ per formula unit, formation energy -882 kcal/mol

### Sr4Fe3MoO12
Space group P4/mmm (No. 123), 20 atoms in the conventional cell
Cell: a = 5.489 Å, c = 7.857 Å
Sr ×4 at 0.0000 0.5000 0.7357; neighbours 12 O at 2.68–2.84 Å
Fe ×1 at 0.0000 0.0000 0.5000; neighbours 6 O at 1.96–1.99 Å
Fe ×1 at 0.5000 0.5000 0.5000; neighbours 6 O at 1.89–2.04 Å
Fe ×1 at 0.0000 0.0000 0.0000; neighbours 6 O at 1.96–1.99 Å
Mo ×1 at 0.5000 0.5000 0.0000; neighbours 6 O at 1.89 Å
O ×2 at 0.5000 0.5000 0.7593; neighbours 1 Mo at 1.89 Å, 1 Fe at 2.04 Å, 4 Sr at 2.75 Å
O ×2 at 0.0000 0.0000 0.2499; neighbours 2 Fe at 1.96 Å, 4 Sr at 2.75 Å
O ×4 at 0.2565 0.2565 0.5000; neighbours 2 Fe at 1.89–1.99 Å, 4 Sr at 2.68 Å
O ×4 at 0.7437 0.7437 0.0000; neighbours 1 Mo at 1.89 Å, 1 Fe at 1.99 Å, 4 Sr at 2.84 Å
Volume 236.7 Å³ per formula unit, formation energy -1143 kcal/mol
Same arrangement of atoms: Ni3La4MoO12, Ni3La4ReO12

### Sr4Fe3MoO12
Space group Im-3m (No. 229), 40 atoms in the conventional cell
Cell: a = 7.794 Å
Sr ×8 at 0.2500 0.2500 0.7500; neighbours 12 O at 2.76 Å
Fe ×6 at 0.0000 0.0000 0.5000; neighbours 6 O at 1.95–2.01 Å
Mo ×2 at 0.0000 0.0000 0.0000; neighbours 6 O at 1.89 Å
O ×12 at 0.5000 0.5000 0.7420; neighbours 1 Mo at 1.89 Å, 1 Fe at 2.01 Å, 4 Sr at 2.76 Å
O ×12 at 0.5000 0.0000 0.7500; neighbours 2 Fe at 1.95 Å, 4 Sr at 2.76 Å
Volume 236.7 Å³ per formula unit, formation energy -1140 kcal/mol
Same arrangement of atoms: LiBa4Bi3O12, NaBa4Ir3O12, Ba4Cu3SeO12, Ba4Cu3IO12